Relaxed crystal structures (calculated, ±5 kJ/mol per atom)

### BaCd2Sb2
Space group P-3m1 (No. 164), 5 atoms in the conventional cell
Cell: a = 4.755 Å, c = 8.021 Å
Ba ×1 at 0.0000 0.0000 0.5000; neighbours 6 Sb at 3.47 Å, 6 Cd at 4.03 Å, 6 Ba at 4.75 Å
Cd ×2 at 0.6667 0.3333 0.1318; neighbours 4 Sb at 2.87–2.95 Å, 3 Cd at 3.46 Å, 3 Ba at 4.03 Å
Sb ×2 at 0.6667 0.3333 0.7636; neighbours 4 Cd at 2.87–2.95 Å, 3 Ba at 3.47 Å
Volume 157.0 Å³ per formula unit, formation energy -321 kJ/mol

### Ba11Cd6Sb12
Space group C2/m (No. 12), 58 atoms in the conventional cell
Cell: a = 33.965 Å, b = 4.867 Å, c = 13.134 Å, β = 109.53 °
Ba ×4 at 0.8866 0.0000 0.4920; neighbours 6 Sb at 3.38–3.54 Å, 5 Cd at 3.48–4.27 Å, 5 Ba at 4.14–4.87 Å
Ba ×4 at 0.8740 0.0000 0.9806; neighbours 6 Sb at 3.43–3.64 Å, 8 Ba at 4.18–4.97 Å, 2 Cd at 4.19 Å
Ba ×4 at 0.9822 0.0000 0.3211; neighbours 8 Sb at 3.48–4.12 Å, 4 Cd at 3.56–3.64 Å, 7 Ba at 4.31–4.87 Å
Ba ×4 at 0.7190 0.0000 0.8664; neighbours 6 Sb at 3.38–4.01 Å, 3 Cd at 3.52–3.84 Å, 8 Ba at 4.21–4.97 Å
Ba ×4 at 0.8008 0.0000 0.6537; neighbours 6 Sb at 3.47–3.68 Å, 3 Cd at 3.79–4.11 Å, 7 Ba at 4.14–4.98 Å
Ba ×2 at 0.0000 0.0000 0.0000; neighbours 6 Sb at 3.47–3.55 Å, 4 Cd at 3.86 Å, 6 Ba at 4.20–4.87 Å
Cd ×4 at 0.5991 0.0000 0.7444; neighbours 4 Sb at 2.87–3.08 Å, 7 Ba at 3.56–4.19 Å
Cd ×4 at 0.7178 0.5000 0.6719; neighbours 4 Sb at 2.88–3.20 Å, 6 Ba at 3.48–4.11 Å
Cd ×4 at 0.9544 0.5000 0.7608; neighbours 3 Sb at 2.81–2.99 Å, 6 Ba at 3.64–4.27 Å
Sb ×4 at 0.5465 0.0000 0.8795; neighbours 2 Cd at 2.91–2.99 Å, 6 Ba at 3.48–3.64 Å
Sb ×4 at 0.6927 0.0000 0.5449; neighbours 2 Cd at 2.91 Å, 6 Ba at 3.47–4.01 Å
Sb ×4 at 0.5861 0.5000 0.2350; neighbours 2 Cd at 2.81 Å, 5 Ba at 3.39–4.05 Å
Sb ×4 at 0.8537 0.0000 0.2191; neighbours 3 Cd at 2.87–3.20 Å, 5 Ba at 3.38–4.12 Å
Sb ×4 at 0.7930 0.5000 0.8568; neighbours 1 Cd at 2.88 Å, 7 Ba at 3.53–3.79 Å
Sb ×4 at 0.5422 0.0000 0.5064; neighbours 1 Sb at 2.82 Å, 1 Cd at 3.08 Å, 6 Ba at 3.43–3.61 Å
Volume 1023.2 Å³ per formula unit, formation energy -2834 kJ/mol

### Ba3Cd2Sb4
Space group C2/m (No. 12), 18 atoms in the conventional cell
Cell: a = 17.767 Å, b = 4.833 Å, c = 7.673 Å, β = 112.10 °
Ba ×4 at 0.6421 0.5000 0.5916; neighbours 8 Sb at 3.51–4.34 Å, 3 Cd at 3.68–3.76 Å, 7 Ba at 4.28–5.15 Å
Ba ×2 at 0.0000 0.0000 0.0000; neighbours 6 Sb at 3.42 Å, 4 Cd at 3.91 Å, 6 Ba at 4.28–4.83 Å
Cd ×4 at 0.6681 0.0000 0.9713; neighbours 4 Sb at 2.90–2.95 Å, 5 Ba at 3.68–3.91 Å
Sb ×4 at 0.5023 0.0000 0.6859; neighbours 1 Sb at 2.82 Å, 1 Cd at 2.93 Å, 6 Ba at 3.42–3.73 Å
Sb ×4 at 0.7076 0.5000 0.1964; neighbours 3 Cd at 2.90–2.95 Å, 5 Ba at 3.42–4.34 Å
Volume 305.2 Å³ per formula unit, formation energy -814 kJ/mol


Relaxed crystal structure (±0.03 eV per atom)

### Ba2CdSe3
Space group Pnma (No. 62), 24 atoms in the conventional cell
Cell: a = 9.198 Å, b = 4.470 Å, c = 17.799 Å
Ba ×4 at 0.7596 0.2500 0.9598; neighbours 7 Se at 3.21–3.49 Å
Ba ×4 at 0.4245 0.2500 0.2854; neighbours 7 Se at 3.31–3.42 Å
Cd ×4 at 0.1251 0.7500 0.3669; neighbours 4 Se at 2.62–2.66 Å
Se ×4 at 0.9859 0.2500 0.4043; neighbours 2 Cd at 2.66 Å, 4 Ba at 3.33–3.49 Å
Se ×4 at 0.1160 0.2500 0.9279; neighbours 1 Cd at 2.62 Å, 5 Ba at 3.21–3.40 Å
Se ×4 at 0.1891 0.7500 0.2227; neighbours 1 Cd at 2.63 Å, 5 Ba at 3.28–3.31 Å
Volume 183.0 Å³ per formula unit, formation energy -11.21 eV per formula unit